Relaxed crystal structure (computed, from a machine-learned potential, ±0.03 eV/atom)

LiMnSnO4
Space group Imma (No. 74), 28 atoms in the conventional cell
Cell: a = 5.775 Å, b = 6.119 Å, c = 8.975 Å
Li ×4 at 0.5000 0.7500 0.3677
Mn ×4 at 0.7500 0.2500 0.2500
Sn ×4 at 0.0000 0.5000 0.5000
O ×8 at 0.7651 0.7500 0.5007
O ×8 at 0.0000 0.5368 0.7330
Volume 79.3 Å³ per formula unit, formation energy -2.079 eV/atom


Relaxed crystal structures

Na2AlGe7O16
Space group P1 (No. 1), 26 atoms in the conventional cell
Cell: a = 7.402 Å, b = 7.864 Å, c = 7.891 Å, α = 115.98 °, β = 100.29 °, γ = 107.06 °
Na ×1 at 0.1328 0.2618 0.2493; neighbours 6 O at 2.33–2.97 Å
Na ×1 at 0.8756 0.7424 0.7436; neighbours 5 O at 2.33–2.62 Å
Al ×1 at 0.2052 0.1608 0.8447; neighbours 4 O at 1.72–1.76 Å
Ge ×1 at 0.3099 0.7878 0.5734; neighbours 4 O at 1.71–1.76 Å
Ge ×1 at 0.6853 0.2098 0.4275; neighbours 4 O at 1.75–1.77 Å
Ge ×1 at 0.3557 0.5504 0.7938; neighbours 4 O at 1.70–1.77 Å
Ge ×1 at 0.6363 0.4412 0.2011; neighbours 4 O at 1.72–1.77 Å
Ge ×1 at 0.7804 0.8223 0.1494; neighbours 4 O at 1.75 Å
Ge ×1 at 0.2356 0.8260 0.1921; neighbours 4 O at 1.73–1.77 Å
Ge ×1 at 0.7762 0.1816 0.8210; neighbours 4 O at 1.73–1.76 Å
O ×1 at 0.2680 0.7060 0.9636; neighbours 2 Ge at 1.73–1.75 Å
O ×1 at 0.7710 0.3687 0.0425; neighbours 2 Ge at 1.74 Å
O ×1 at 0.1717 0.9039 0.6950; neighbours 1 Ge at 1.71 Å, 1 Al at 1.75 Å, 1 Na at 2.38 Å
O ×1 at 0.7929 0.0775 0.2610; neighbours 2 Ge at 1.76 Å, 1 Na at 2.55 Å
O ×1 at 0.3805 0.2882 0.0903; neighbours 1 Ge at 1.72 Å, 1 Al at 1.76 Å, 1 Na at 2.41 Å
O ×1 at 0.6236 0.6716 0.8918; neighbours 2 Ge at 1.77 Å, 1 Na at 2.43 Å
O ×1 at 0.2760 0.5560 0.5732; neighbours 2 Ge at 1.76 Å, 1 Na at 2.33 Å
O ×1 at 0.7305 0.4415 0.4234; neighbours 2 Ge at 1.77 Å, 1 Na at 2.33 Å
O ×1 at 0.2645 0.2951 0.7241; neighbours 1 Ge at 1.70 Å, 1 Al at 1.72 Å
O ×1 at 0.7030 0.7082 0.2864; neighbours 2 Ge at 1.75–1.77 Å
O ×1 at 0.4253 0.0784 0.3625; neighbours 2 Ge at 1.75 Å
O ×1 at 0.5700 0.9391 0.6829; neighbours 2 Ge at 1.74 Å
O ×1 at 0.2169 0.6825 0.3111; neighbours 2 Ge at 1.75 Å, 1 Na at 2.97 Å
O ×1 at 0.8149 0.3009 0.6792; neighbours 2 Ge at 1.75 Å
O ×1 at 0.9767 0.1260 0.8895; neighbours 1 Ge at 1.73 Å, 1 Al at 1.76 Å, 2 Na at 2.45–2.51 Å
O ×1 at 0.0213 0.8724 0.1275; neighbours 2 Ge at 1.77 Å, 2 Na at 2.58–2.62 Å
Volume 368.7 Å³ per formula unit, formation energy -2.057 eV/atom

Eu5Ta4O15
Space group P-3m1 (No. 164), 24 atoms in the conventional cell
Cell: a = 5.628 Å, c = 11.443 Å
Eu ×1 at 0.0000 0.0000 0.0000; neighbours 12 O at 2.73–2.81 Å
Eu ×2 at 0.6667 0.3333 0.2220; neighbours 12 O at 2.52–3.02 Å
Eu ×2 at 0.6667 0.3333 0.5616; neighbours 12 O at 2.51–3.25 Å
Ta ×2 at 0.6667 0.3333 0.8951; neighbours 6 O at 1.93–2.02 Å
Ta ×2 at 0.0000 0.0000 0.6813; neighbours 6 O at 1.86–2.15 Å
O ×3 at 0.5000 0.0000 0.0000; neighbours 2 Ta at 2.02 Å, 4 Eu at 2.81–3.02 Å
O ×6 at 0.3287 0.1644 0.8065; neighbours 2 Ta at 1.93–2.15 Å, 4 Eu at 2.73–3.25 Å
O ×6 at 0.3399 0.1700 0.3921; neighbours 1 Ta at 1.86 Å, 4 Eu at 2.51–2.86 Å
Volume 313.9 Å³ per formula unit, formation energy -3.338 eV/atom
Same arrangement of atoms: Sr5Nb4O15, Ba5Ta4O15, Sr5Ta4O15